# Relaxed crystal structure (calculated, ±0.05 eV per atom)

LiTb3
Space group I4/mmm (No. 139), 8 atoms in the conventional cell
Cell: a = 4.787 Å, c = 10.072 Å
Li ×2; neighbours 12 Tb at 3.39–3.47 Å
Tb ×4; neighbours 12 Tb at 3.39–4.79 Å, 4 Li at 3.47 Å
Tb ×2; neighbours 4 Li at 3.39 Å, 12 Tb at 3.47–4.79 Å
Volume 115.4 Å³ per formula unit, formation energy 0.79 eV per formula unit
Same arrangement of atoms: Pm3Cd, Zr3Mn